## Crystal structures (computed, from a machine-learned potential, ±1.5 kcal/mol per atom)

Ba2CoS3
Space group Pnma (No. 62), 24 atoms in the conventional cell
Cell: a = 11.965 Å, b = 4.185 Å, c = 12.460 Å
Ba ×4 at 0.0115 0.2500 0.8264; neighbours 7 S at 3.13–3.20 Å
Ba ×4 at 0.1723 0.2500 0.4792; neighbours 8 S at 3.17–4.06 Å
Co ×4 at 0.2459 0.7500 0.6984; neighbours 4 S at 2.29–2.41 Å
S ×4 at 0.7757 0.2500 0.7107; neighbours 2 Co at 2.41 Å, 5 Ba at 3.17–4.06 Å
S ×4 at 0.4381 0.2500 0.1404; neighbours 1 Co at 2.32 Å, 5 Ba at 3.17 Å
S ×4 at 0.3634 0.7500 0.5533; neighbours 1 Co at 2.29 Å, 5 Ba at 3.13–3.23 Å
Volume 156.0 Å³ per formula unit, formation energy -249 kcal/mol

UNi2
Space group P6_3/mmc (No. 194), 12 atoms in the conventional cell
Cell: a = 4.922 Å, c = 8.259 Å
U ×4 at 0.6667 0.3333 0.5560; neighbours 12 Ni at 2.88–2.94 Å, 4 U at 2.99–3.21 Å
Ni ×6 at 0.3307 0.1654 0.2500; neighbours 6 Ni at 2.44–2.50 Å, 6 U at 2.90–2.94 Å
Ni ×2 at 0.0000 0.0000 0.5000; neighbours 6 Ni at 2.50 Å, 6 U at 2.88 Å
Volume 43.3 Å³ per formula unit, formation energy -22 kcal/mol

Cs2KAlI6
Space group Fm-3m (No. 225), 40 atoms in the conventional cell
Cell: a = 11.982 Å
Cs ×8 at 0.7500 0.2500 0.2500; neighbours 12 I at 4.24 Å
K ×4 at 0.0000 0.5000 0.0000; neighbours 6 I at 3.26 Å
Al ×4 at 0.0000 0.0000 0.0000; neighbours 6 I at 2.73 Å
I ×24 at 0.2278 0.0000 0.0000; neighbours 1 Al at 2.73 Å, 1 K at 3.26 Å, 4 Cs at 4.24 Å
Volume 430.1 Å³ per formula unit, formation energy -309 kcal/mol

Mg2Y
Space group P-62m (No. 189), 6 atoms in the conventional cell
Cell: a = 5.915 Å, c = 5.230 Å
Y ×2 at 0.3333 0.6667 0.5000; neighbours 9 Mg at 3.31–3.42 Å, 3 Y at 3.42 Å
Mg ×3 at 0.6876 0.0000 0.0000; neighbours 4 Mg at 3.20 Å, 4 Y at 3.31 Å
Mg ×1 at 0.0000 0.0000 0.5000; neighbours 6 Mg at 3.20 Å, 6 Y at 3.42 Å
Volume 79.2 Å³ per formula unit, formation energy 1 kcal/mol

LiMg2Ge
Space group Fm-3m (No. 225), 16 atoms in the conventional cell
Cell: a = 6.679 Å
Li ×4 at 0.0000 0.0000 0.0000; neighbours 8 Mg at 2.89 Å
Mg ×8 at 0.7500 0.2500 0.2500; neighbours 4 Ge at 2.89 Å, 4 Li at 2.89 Å, 6 Mg at 3.34 Å
Ge ×4 at 0.0000 0.5000 0.0000; neighbours 8 Mg at 2.89 Å
Volume 74.5 Å³ per formula unit, formation energy -12 kcal/mol

Mn5P4O20
Space group C2/c (No. 15), 116 atoms in the conventional cell
Cell: a = 16.950 Å, b = 8.607 Å, c = 8.878 Å, β = 96.61 °
Mn ×4 at 0.0000 0.1174 0.7500; neighbours 6 O at 1.88–2.26 Å
Mn ×8 at 0.8195 0.5684 0.6621; neighbours 6 O at 1.59–2.29 Å
Mn ×8 at 0.6745 0.4822 0.8919; neighbours 6 O at 1.79–2.47 Å
P ×8 at 0.9239 0.8108 0.8727; neighbours 4 O at 1.52–1.58 Å
P ×8 at 0.6549 0.7643 0.6514; neighbours 4 O at 1.51–1.58 Å
O ×8 at 0.8505 0.7179 0.8134; neighbours 1 P at 1.52 Å, 1 Mn at 1.89 Å
O ×8 at 0.5027 0.2265 0.8705; neighbours 1 P at 1.52 Å
O ×8 at 0.9203 0.9566 0.7635; neighbours 1 P at 1.58 Å, 2 Mn at 1.95–2.01 Å
O ×8 at 0.9177 0.8760 0.0310; neighbours 1 P at 1.53 Å, 2 Mn at 2.16–2.26 Å
O ×8 at 0.6689 0.7346 0.4813; neighbours 1 P at 1.58 Å, 2 Mn at 2.03–2.14 Å
O ×8 at 0.5678 0.7631 0.6728; neighbours 1 P at 1.51 Å, 1 Mn at 1.88 Å
O ×8 at 0.6929 0.9246 0.6840; neighbours 1 P at 1.54 Å, 2 Mn at 1.87–2.47 Å
O ×8 at 0.7034 0.6444 0.7494; neighbours 1 P at 1.53 Å, 2 Mn at 1.98–2.29 Å
O ×8 at 0.8999 0.5005 0.6131; neighbours 1 Mn at 1.59 Å
O ×8 at 0.7467 0.5372 0.0460; neighbours 2 Mn at 1.77–1.79 Å
Volume 321.6 Å³ per formula unit, formation energy -1287 kcal/mol

MnSiO3
Space group P-1 (No. 2), 50 atoms in the conventional cell
Cell: a = 6.669 Å, b = 7.593 Å, c = 11.805 Å, α = 105.53 °, β = 92.40 °, γ = 94.32 °
Mn ×2 at 0.1287 0.3160 0.4451; neighbours 6 O at 2.13–2.34 Å
Mn ×2 at 0.6523 0.0371 0.7052; neighbours 5 O at 2.09–2.64 Å
Mn ×2 at 0.0297 0.1205 0.1478; neighbours 6 O at 2.12–2.32 Å
Mn ×2 at 0.2045 0.7020 0.0269; neighbours 5 O at 2.00–2.34 Å
Mn ×2 at 0.8131 0.4884 0.2703; neighbours 6 O at 2.09–2.36 Å
Si ×2 at 0.4963 0.2207 0.1241; neighbours 4 O at 1.59–1.65 Å
Si ×2 at 0.2466 0.2552 0.9100; neighbours 4 O at 1.60–1.65 Å
Si ×2 at 0.7029 0.4526 0.7341; neighbours 4 O at 1.60–1.64 Å
Si ×2 at 0.3630 0.7411 0.5327; neighbours 4 O at 1.60–1.64 Å
Si ×2 at 0.1511 0.0776 0.6542; neighbours 4 O at 1.60–1.66 Å
O ×2 at 0.8911 0.5968 0.7299; neighbours 1 Si at 1.61 Å, 3 Mn at 2.12–2.34 Å
O ×2 at 0.4188 0.2306 0.4006; neighbours 1 Si at 1.60 Å, 2 Mn at 2.09–2.13 Å
O ×2 at 0.4833 0.4241 0.2176; neighbours 2 Si at 1.64 Å, 1 Mn at 2.24 Å
O ×2 at 0.9411 0.8440 0.0397; neighbours 1 Si at 1.63 Å, 3 Mn at 2.12–2.32 Å
O ×2 at 0.3387 0.0652 0.1443; neighbours 1 Si at 1.59 Å, 2 Mn at 2.12 Å
O ×2 at 0.1950 0.5995 0.5646; neighbours 1 Si at 1.62 Å, 3 Mn at 2.22–2.30 Å
O ×2 at 0.2657 0.7995 0.8680; neighbours 1 Si at 1.61 Å, 3 Mn at 2.12–2.36 Å
O ×2 at 0.2576 0.6933 0.1934; neighbours 1 Si at 1.60 Å, 2 Mn at 2.00–2.10 Å
O ×2 at 0.7005 0.8603 0.2229; neighbours 2 Si at 1.65 Å, 1 Mn at 2.64 Å
O ×2 at 0.8935 0.7459 0.3886; neighbours 1 Si at 1.60 Å, 2 Mn at 2.09–2.15 Å
O ×2 at 0.2840 0.9470 0.5593; neighbours 2 Si at 1.63–1.64 Å
O ×2 at 0.9568 0.9571 0.6810; neighbours 1 Si at 1.62 Å, 3 Mn at 2.17–2.25 Å
O ×2 at 0.3882 0.6806 0.3918; neighbours 2 Si at 1.62 Å
O ×2 at 0.4493 0.2564 0.9938; neighbours 2 Si at 1.64 Å, 1 Mn at 2.34 Å
O ×2 at 0.1897 0.4528 0.9032; neighbours 1 Si at 1.60 Å, 2 Mn at 2.05–2.21 Å
Volume 57.3 Å³ per formula unit, formation energy -321 kcal/mol

BaH4O6
Space group C2 (No. 5), 44 atoms in the conventional cell
Cell: a = 7.766 Å, b = 9.437 Å, c = 6.526 Å, β = 93.57 °
Ba ×2 at 0.0000 0.1938 0.5000; neighbours 12 O at 2.79–3.44 Å
Ba ×2 at 0.0000 0.8341 0.0000; neighbours 12 O at 2.76–2.88 Å
H ×4 at 0.0089 0.5877 0.2974; neighbours 1 O at 0.97 Å
H ×4 at 0.1527 0.4956 0.2148; neighbours 1 O at 0.98 Å
H ×4 at 0.1533 0.8207 0.5640; neighbours 1 O at 0.99 Å
H ×4 at 0.8565 0.1928 0.9609; neighbours 1 O at 1.02 Å
O ×4 at 0.9183 0.1175 0.0498; neighbours 1 H at 1.02 Å, 1 O at 1.46 Å, 2 Ba at 2.77–3.05 Å
O ×4 at 0.6391 0.4342 0.3766; neighbours 1 O at 1.33 Å, 2 Ba at 2.79–2.81 Å
O ×4 at 0.1200 0.5942 0.2395; neighbours 2 H at 0.97 Å, 2 Ba at 2.87–3.44 Å
O ×4 at 0.7838 0.3995 0.2888; neighbours 1 O at 1.33 Å, 2 Ba at 2.86 Å
O ×4 at 0.1805 0.7415 0.6605; neighbours 1 H at 0.99 Å, 1 O at 1.48 Å, 2 Ba at 2.79–2.83 Å
O ×4 at 0.8054 0.3114 0.8089; neighbours 1 O at 1.48 Å, 2 Ba at 2.76–2.82 Å
Volume 119.3 Å³ per formula unit, formation energy -280 kcal/mol